# Bond lengths by coordination number (computed, machine-learned potential)

| bond | neighbours | average length, median (Å) | average length, middle 80% (Å) | crystals | example |
| --- | --- | --- | --- | --- | --- |
| Gd(III)–Se | 6 | 2.88 | 2.87–2.90 | 10 | LiGdSe2 |
| Gd(III)–Se | 8 | 3.02 | 2.99–3.04 | 5 | MgGd2Se4 |

---

- Gd(III)–O: neighbours 4, average length, median 2.17 Å, average length, middle 80% 2.16–2.22 Å, crystals 5, example Na5GdO4
- Gd(III)–O: neighbours 6, average length, median 2.31 Å, average length, middle 80% 2.29–2.35 Å, crystals 36, example KGdO2
- Gd(III)–O: neighbours 7, average length, median 2.39 Å, average length, middle 80% 2.35–2.44 Å, crystals 14, example CaGd4O7
- Gd(III)–O: neighbours 8, average length, median 2.40 Å, average length, middle 80% 2.38–2.43 Å, crystals 21, example Gd2Zr2O7
- Gd(III)–O: neighbours 9, average length, median 2.48 Å, average length, middle 80% 2.43–2.55 Å, crystals 4, example K3Gd5P6O24

---

H–S: neighbours 1; average length, median 1.34 Å; average length, middle 80% 1.34–1.35 Å; crystals 58; example CH3NS2Sb.

---

bond: P–F, P–F
neighbours: 3, 6
average length, median (Å): 1.59, 1.61
average length, middle 80% (Å): 1.57–1.74, 1.60–1.62
crystals: 4, 30
example: Li3PF6, TlPF6